## Crystal structures (calculated, ±5 kJ/mol per atom)

### Zr6O11
Space group Pmm2 (No. 25), 17 atoms in the conventional cell
Cell: a = 3.571 Å, b = 3.584 Å, c = 15.409 Å
Zr ×1 at 0.0000 0.5000 0.0764; neighbours 6 O at 2.05–2.35 Å
Zr ×1 at 0.0000 0.5000 0.4111; neighbours 8 O at 2.07–2.37 Å
Zr ×1 at 0.0000 0.5000 0.7459; neighbours 8 O at 2.08–2.35 Å
Zr ×1 at 0.5000 0.0000 0.2432; neighbours 8 O at 2.06–2.39 Å
Zr ×1 at 0.5000 0.0000 0.5785; neighbours 8 O at 2.07–2.36 Å
Zr ×1 at 0.5000 0.0000 0.9116; neighbours 6 O at 2.08–2.33 Å
O ×1 at 0.0000 0.0000 0.1405; neighbours 4 Zr at 2.05–2.39 Å
O ×1 at 0.0000 0.0000 0.6469; neighbours 4 Zr at 2.07–2.35 Å
O ×1 at 0.0000 0.0000 0.4787; neighbours 4 Zr at 2.07–2.36 Å
O ×1 at 0.0000 0.0000 0.8146; neighbours 4 Zr at 2.08–2.33 Å
O ×1 at 0.0000 0.0000 0.3102; neighbours 4 Zr at 2.06–2.37 Å
O ×1 at 0.5000 0.5000 0.6759; neighbours 4 Zr at 2.09–2.34 Å
O ×1 at 0.5000 0.5000 0.0074; neighbours 4 Zr at 2.08–2.32 Å
O ×1 at 0.5000 0.5000 0.1753; neighbours 4 Zr at 2.07–2.35 Å
O ×1 at 0.5000 0.5000 0.3421; neighbours 4 Zr at 2.08–2.35 Å
O ×1 at 0.5000 0.5000 0.5092; neighbours 4 Zr at 2.09–2.34 Å
O ×1 at 0.5000 0.5000 0.8426; neighbours 4 Zr at 2.08–2.33 Å
Volume 197.2 Å³ per formula unit, formation energy -5921 kJ/mol

### PrY
Space group R3m (No. 160), 18 atoms in the conventional cell
Cell: a = 3.618 Å, c = 52.439 Å
Pr ×3 at 0.6667 0.3333 0.3326; neighbours 3 Y at 3.58 Å, 9 Pr at 3.62–3.64 Å
Pr ×3 at 0.3333 0.6667 0.1672; neighbours 6 Y at 3.58 Å, 6 Pr at 3.62 Å
Pr ×3 at 0.3333 0.6667 0.0560; neighbours 3 Y at 3.59 Å, 9 Pr at 3.62–3.64 Å
Y ×3 at 0.6667 0.3333 0.2228; neighbours 9 Y at 3.53–3.62 Å, 3 Pr at 3.59 Å
Y ×3 at 0.0000 0.0000 0.1117; neighbours 6 Pr at 3.58 Å, 6 Y at 3.62 Å
Y ×3 at 0.3333 0.6667 0.2772; neighbours 9 Y at 3.53–3.62 Å, 3 Pr at 3.58 Å
Volume 66.1 Å³ per formula unit, formation energy 0 kJ/mol

### LiFeSiO4
Space group Cc (No. 9), 224 atoms in the conventional cell
Cell: a = 17.459 Å, b = 9.785 Å, c = 16.061 Å, β = 98.80 °
Li ×4 at 0.4955 0.7049 0.0032; neighbours 4 O at 1.91–2.02 Å
Li ×4 at 0.3589 0.0567 0.2527; neighbours 4 O at 1.98–2.06 Å
Li ×4 at 0.3288 0.5887 0.2504; neighbours 4 O at 1.97–2.01 Å
Li ×4 at 0.2784 0.4217 0.0012; neighbours 4 O at 1.93–2.04 Å
Li ×4 at 0.2453 0.9566 0.0044; neighbours 4 O at 1.93–2.02 Å
Li ×4 at 0.1142 0.3134 0.2523; neighbours 4 O at 1.97–2.03 Å
Li ×4 at 0.0734 0.8342 0.2546; neighbours 4 O at 1.93–2.11 Å
Li ×4 at 0.0285 0.6716 0.0023; neighbours 4 O at 1.93–2.02 Å
Fe ×4 at 0.4237 0.2993 0.1270; neighbours 4 O at 1.85–1.88 Å
Fe ×4 at 0.3877 0.8330 0.1273; neighbours 4 O at 1.86–1.88 Å
Fe ×4 at 0.3395 0.3356 0.3776; neighbours 4 O at 1.87–1.90 Å
Fe ×4 at 0.3060 0.8066 0.3793; neighbours 4 O at 1.87 Å
Fe ×4 at 0.1726 0.5462 0.1263; neighbours 4 O at 1.85–1.88 Å
Fe ×4 at 0.1389 0.0853 0.1295; neighbours 4 O at 1.86–1.88 Å
Fe ×4 at 0.0873 0.0878 0.3784; neighbours 4 O at 1.87–1.89 Å
Fe ×4 at 0.0579 0.5533 0.3797; neighbours 4 O at 1.88 Å
Si ×4 at 0.4886 0.5887 0.1904; neighbours 4 O at 1.62 Å
Si ×4 at 0.4288 0.5875 0.4399; neighbours 4 O at 1.62 Å
Si ×4 at 0.3994 0.0558 0.4422; neighbours 4 O at 1.62 Å
Si ×4 at 0.2694 0.3056 0.1879; neighbours 4 O at 1.62 Å
Si ×4 at 0.2352 0.8371 0.1905; neighbours 4 O at 1.62–1.63 Å
Si ×4 at 0.1806 0.3365 0.4404; neighbours 4 O at 1.62 Å
Si ×4 at 0.1481 0.8054 0.4432; neighbours 4 O at 1.62 Å
Si ×4 at 0.0166 0.5546 0.1882; neighbours 4 O at 1.62 Å
O ×4 at 0.4958 0.1638 0.1116; neighbours 1 Si at 1.63 Å, 1 Fe at 1.87 Å, 1 Li at 1.93 Å
O ×4 at 0.4774 0.4255 0.2022; neighbours 1 Si at 1.62 Å, 1 Fe at 1.88 Å, 1 Li at 1.97 Å
O ×4 at 0.4423 0.9609 0.1994; neighbours 1 Si at 1.62 Å, 1 Fe at 1.87 Å, 1 Li at 2.03 Å
O ×4 at 0.4200 0.8425 0.0225; neighbours 1 Si at 1.63 Å, 1 Fe at 1.86 Å, 1 Li at 1.94 Å
O ×4 at 0.4750 0.9718 0.4230; neighbours 1 Si at 1.62 Å, 1 Fe at 1.88 Å, 1 Li at 2.02 Å
O ×4 at 0.3897 0.3782 0.0233; neighbours 1 Si at 1.63 Å, 1 Fe at 1.85 Å, 1 Li at 1.97 Å
O ×4 at 0.4042 0.6612 0.1779; neighbours 1 Si at 1.62 Å, 1 Fe at 1.87 Å, 1 Li at 2.01 Å
O ×4 at 0.4313 0.4238 0.4238; neighbours 1 Si at 1.62 Å, 1 Fe at 1.87 Å, 1 Li at 2.01 Å
O ×4 at 0.3676 0.1535 0.3619; neighbours 1 Si at 1.63 Å, 1 Fe at 1.87 Å, 1 Li at 1.98 Å
O ×4 at 0.3707 0.6587 0.3629; neighbours 1 Si at 1.63 Å, 1 Fe at 1.88 Å, 1 Li at 1.97 Å
O ×4 at 0.3420 0.2128 0.1700; neighbours 1 Si at 1.62 Å, 1 Fe at 1.88 Å, 1 Li at 2.02 Å
O ×4 at 0.3324 0.9482 0.4577; neighbours 1 Si at 1.62 Å, 1 Fe at 1.88 Å, 1 Li at 2.02 Å
O ×4 at 0.2814 0.8735 0.1121; neighbours 1 Si at 1.63 Å, 1 Fe at 1.88 Å, 1 Li at 1.93 Å
O ×4 at 0.2970 0.3996 0.2709; neighbours 1 Si at 1.63 Å, 1 Fe at 1.87 Å, 1 Li at 1.97 Å
O ×4 at 0.2900 0.8938 0.2746; neighbours 1 Si at 1.63 Å, 1 Fe at 1.87 Å, 1 Li at 2.06 Å
O ×4 at 0.2447 0.4114 0.1099; neighbours 1 Si at 1.63 Å, 1 Fe at 1.87 Å, 1 Li at 1.93 Å
O ×4 at 0.2268 0.6729 0.2005; neighbours 1 Si at 1.62 Å, 1 Fe at 1.87 Å, 1 Li at 2.01 Å
O ×4 at 0.2691 0.3913 0.4501; neighbours 1 Si at 1.62 Å, 1 Fe at 1.90 Å, 1 Li at 2.00 Å
O ×4 at 0.1954 0.2129 0.2020; neighbours 1 Si at 1.62 Å, 1 Fe at 1.88 Å, 1 Li at 2.00 Å
O ×4 at 0.1709 0.0955 0.0245; neighbours 1 Si at 1.63 Å, 1 Fe at 1.86 Å, 1 Li at 1.94 Å
O ×4 at 0.2236 0.7234 0.4220; neighbours 1 Si at 1.62 Å, 1 Fe at 1.87 Å, 1 Li at 2.04 Å
O ×4 at 0.1400 0.6259 0.0224; neighbours 1 Si at 1.63 Å, 1 Fe at 1.85 Å, 1 Li at 1.98 Å
O ×4 at 0.1509 0.9098 0.1768; neighbours 1 Si at 1.62 Å, 1 Fe at 1.88 Å, 1 Li at 2.11 Å
O ×4 at 0.1804 0.1724 0.4248; neighbours 1 Si at 1.62 Å, 1 Fe at 1.87 Å, 1 Li at 2.02 Å
O ×4 at 0.1247 0.4085 0.3618; neighbours 1 Si at 1.63 Å, 1 Fe at 1.89 Å, 1 Li at 1.97 Å
O ×4 at 0.1132 0.9049 0.3652; neighbours 1 Si at 1.63 Å, 1 Fe at 1.87 Å, 1 Li at 1.93 Å
O ×4 at 0.0905 0.4642 0.1709; neighbours 1 Si at 1.62 Å, 1 Fe at 1.88 Å, 1 Li at 1.97 Å
O ×4 at 0.0822 0.6955 0.4583; neighbours 1 Si at 1.62 Å, 1 Fe at 1.88 Å, 1 Li at 2.02 Å
O ×4 at 0.0321 0.1213 0.1094; neighbours 1 Si at 1.63 Å, 1 Fe at 1.88 Å, 1 Li at 1.91 Å
O ×4 at 0.0483 0.1487 0.2701; neighbours 1 Si at 1.63 Å, 1 Fe at 1.87 Å, 1 Li at 2.03 Å
O ×4 at 0.0387 0.6422 0.2750; neighbours 1 Si at 1.63 Å, 1 Fe at 1.88 Å, 1 Li at 2.02 Å
O ×4 at 0.0165 0.1460 0.4490; neighbours 1 Si at 1.62 Å, 1 Fe at 1.89 Å, 1 Li at 1.98 Å
Volume 84.7 Å³ per formula unit, formation energy -1671 kJ/mol

### NiGa2O4
Space group Imma (No. 74), 28 atoms in the conventional cell
Cell: a = 5.764 Å, b = 5.885 Å, c = 8.221 Å
Ga ×4 at 0.5000 0.2500 0.3673; neighbours 4 O at 1.85–1.88 Å
Ga ×4 at 0.5000 0.0000 0.0000; neighbours 6 O at 1.95–2.00 Å
Ni ×4 at 0.7500 0.2500 0.7500; neighbours 6 O at 2.03–2.05 Å
O ×8 at 0.5000 0.0069 0.7629; neighbours 2 Ga at 1.85–1.95 Å, 2 Ni at 2.03 Å
O ×8 at 0.7350 0.2500 0.9993; neighbours 3 Ga at 1.88–2.00 Å, 1 Ni at 2.05 Å
Volume 69.7 Å³ per formula unit, formation energy -1373 kJ/mol

### Li9V5Si10O32
Space group C2 (No. 5), 112 atoms in the conventional cell
Cell: a = 11.253 Å, b = 11.089 Å, c = 7.961 Å, β = 91.65 °
Li ×4 at 0.1206 0.3727 0.3662; neighbours 4 O at 1.89–2.05 Å
Li ×4 at 0.8779 0.8748 0.6226; neighbours 4 O at 1.93 Å
Li ×4 at 0.8763 0.6211 0.8830; neighbours 4 O at 1.88–1.98 Å
Li ×4 at 0.8731 0.1330 0.8765; neighbours 4 O at 1.87–1.95 Å
Li ×2 at 0.0000 0.3757 0.0000; neighbours 6 O at 2.02–2.10 Å
V ×4 at 0.2478 0.6200 0.4909; neighbours 6 O at 1.94–2.02 Å, 1 V at 2.84 Å
V ×2 at 0.0000 0.1280 0.5000; neighbours 6 O at 1.96–2.07 Å, 2 V at 2.84 Å
V ×4 at 0.1232 0.7466 0.7514; neighbours 6 O at 1.93–2.07 Å
Si ×2 at 0.0000 0.6116 0.5000; neighbours 6 O at 1.78–1.81 Å
Si ×4 at 0.1226 0.4921 0.7508; neighbours 6 O at 1.73–1.85 Å, 1 Si at 2.66 Å
Si ×4 at 0.1283 0.2513 0.7633; neighbours 6 O at 1.73–1.86 Å, 1 Si at 2.66 Å
Si ×4 at 0.6254 0.5065 0.7659; neighbours 6 O at 1.76–1.82 Å
Si ×4 at 0.2495 0.3809 0.9916; neighbours 6 O at 1.72–1.89 Å, 2 Si at 2.66 Å
Si ×2 at 0.0000 0.8837 0.0000; neighbours 6 O at 1.77–1.82 Å
O ×4 at 0.3761 0.5022 0.4554; neighbours 1 Si at 1.76 Å, 1 Li at 1.94 Å, 2 V at 1.97–2.00 Å
O ×4 at 0.8836 0.5034 0.4789; neighbours 2 Si at 1.78–1.83 Å, 1 Li at 1.90 Å, 1 V at 1.98 Å
O ×4 at 0.8912 0.7281 0.4941; neighbours 1 Si at 1.78 Å, 1 Li at 1.93 Å, 2 V at 1.97 Å
O ×4 at 0.1311 0.2420 0.5349; neighbours 1 Si at 1.82 Å, 2 V at 1.94–1.96 Å, 1 Li at 1.98 Å
O ×4 at 0.2311 0.6120 0.7416; neighbours 1 Si at 1.81 Å, 1 Li at 1.91 Å, 2 V at 1.93–2.01 Å
O ×4 at 0.7307 0.6250 0.7605; neighbours 2 Si at 1.77–1.81 Å, 1 Li at 1.88 Å, 1 V at 2.02 Å
O ×4 at 0.0227 0.1305 0.7587; neighbours 2 Si at 1.79 Å, 1 Li at 1.95 Å, 1 V at 2.07 Å
O ×4 at 0.0117 0.8933 0.7774; neighbours 2 Si at 1.78 Å, 1 Li at 1.93 Å, 1 V at 2.07 Å
O ×4 at 0.0087 0.6041 0.7270; neighbours 2 Si at 1.79–1.81 Å, 1 Li at 1.98 Å, 1 V at 2.05 Å
O ×4 at 0.0275 0.3685 0.7511; neighbours 2 Si at 1.73 Å, 2 Li at 1.89–2.02 Å
O ×4 at 0.2398 0.3748 0.7627; neighbours 3 Si at 1.82–1.86 Å, 1 Li at 1.94 Å
O ×4 at 0.7369 0.3907 0.7866; neighbours 2 Si at 1.77–1.80 Å, 1 Li at 2.05 Å, 1 V at 2.06 Å
O ×4 at 0.1416 0.4914 0.9677; neighbours 2 Si at 1.73 Å, 2 Li at 1.88–2.07 Å
O ×4 at 0.6224 0.4903 0.9927; neighbours 3 Si at 1.82–1.89 Å, 1 Li at 1.89 Å
O ×4 at 0.1181 0.7783 0.0024; neighbours 2 Si at 1.77–1.87 Å, 1 Li at 1.97 Å, 1 V at 2.03 Å
O ×4 at 0.8506 0.2643 0.0195; neighbours 2 Si at 1.72–1.74 Å, 2 Li at 1.87–2.10 Å
Volume 496.5 Å³ per formula unit, formation energy -15192 kJ/mol

### Li4Cu3TiP4O16
Space group Pm (No. 6), 28 atoms in the conventional cell
Cell: a = 4.726 Å, b = 5.845 Å, c = 10.503 Å, β = 90.64 °
Li ×2 at 0.0412 0.7365 0.9742; neighbours 4 O at 1.96–2.08 Å
Li ×2 at 0.4753 0.2636 0.5149; neighbours 5 O at 1.94–2.19 Å
Ti ×1 at 0.9940 0.0000 0.2867; neighbours 6 O at 1.91–2.04 Å
Cu ×1 at 0.9782 0.5000 0.7155; neighbours 6 O at 2.03–2.46 Å
Cu ×1 at 0.4973 0.5000 0.1999; neighbours 5 O at 2.08–2.37 Å
Cu ×1 at 0.5269 0.0000 0.7806; neighbours 6 O at 2.06–2.46 Å
P ×1 at 0.0497 0.0000 0.5897; neighbours 4 O at 1.51–1.61 Å
P ×1 at 0.4109 0.0000 0.1154; neighbours 4 O at 1.51–1.56 Å
P ×1 at 0.6083 0.5000 0.9023; neighbours 4 O at 1.51–1.56 Å
P ×1 at 0.9228 0.5000 0.4070; neighbours 4 O at 1.50–1.58 Å
O ×1 at 0.1805 0.0000 0.4485; neighbours 1 P at 1.61 Å, 1 Ti at 1.91 Å, 2 Li at 2.19 Å
O ×2 at 0.1793 0.7858 0.6518; neighbours 1 P at 1.54 Å, 1 Li at 2.04 Å, 2 Cu at 2.04–2.46 Å
O ×1 at 0.2384 0.5000 0.4186; neighbours 1 P at 1.50 Å, 2 Li at 2.04 Å
O ×1 at 0.2891 0.5000 0.9044; neighbours 1 P at 1.51 Å, 2 Li at 1.96 Å, 1 Cu at 2.46 Å
O ×2 at 0.2649 0.8009 0.1893; neighbours 1 P at 1.56 Å, 1 Ti at 2.02 Å, 1 Cu at 2.08 Å
O ×1 at 0.3066 0.0000 0.9793; neighbours 1 P at 1.51 Å, 2 Li at 1.99 Å, 1 Cu at 2.34 Å
O ×1 at 0.7445 0.5000 0.0354; neighbours 1 P at 1.53 Å, 2 Li at 2.08 Å, 1 Cu at 2.10 Å
O ×2 at 0.7413 0.2956 0.8283; neighbours 1 P at 1.56 Å, 2 Cu at 2.03–2.06 Å, 1 Li at 2.08 Å
O ×1 at 0.7302 0.0000 0.1320; neighbours 1 P at 1.52 Å, 1 Ti at 2.04 Å
O ×1 at 0.7319 0.0000 0.5765; neighbours 1 P at 1.51 Å, 2 Li at 2.06 Å, 1 Cu at 2.36 Å
O ×2 at 0.8130 0.2851 0.3302; neighbours 1 P at 1.58 Å, 1 Ti at 1.93 Å, 1 Cu at 2.37 Å
O ×1 at 0.7608 0.5000 0.5311; neighbours 1 P at 1.52 Å, 2 Li at 1.94 Å, 1 Cu at 2.18 Å
Volume 290.1 Å³ per formula unit, formation energy -6217 kJ/mol

### CuNb2S4
Space group P2_1/c (No. 14), 28 atoms in the conventional cell
Cell: a = 3.507 Å, b = 7.393 Å, c = 19.009 Å, β = 96.62 °
Nb ×4 at 0.7279 0.8760 0.9676; neighbours 6 S at 2.48–2.57 Å, 2 Nb at 2.81–2.83 Å
Nb ×4 at 0.8040 0.5949 0.0974; neighbours 7 S at 2.43–2.65 Å
Cu ×4 at 0.3362 0.6690 0.7535; neighbours 4 S at 2.30–2.41 Å
S ×4 at 0.6717 0.6359 0.8689; neighbours 1 Cu at 2.38 Å, 3 Nb at 2.52–2.57 Å
S ×4 at 0.8212 0.6414 0.2242; neighbours 3 Cu at 2.30–2.41 Å, 1 Nb at 2.43 Å
S ×4 at 0.8119 0.9489 0.0960; neighbours 4 Nb at 2.48–2.62 Å
S ×4 at 0.2527 0.8472 0.5041; neighbours 5 Nb at 2.50–2.65 Å
Volume 122.4 Å³ per formula unit, formation energy -585 kJ/mol

### Mo3WTe2Se4S2
Space group P3m1 (No. 156), 12 atoms in the conventional cell
Cell: a = 3.299 Å, c = 34.603 Å
Te ×1 at 0.0000 0.0000 0.7133; neighbours 3 Mo at 2.68 Å, 6 Te at 3.30 Å
Te ×1 at 0.0000 0.0000 0.6043; neighbours 3 Mo at 2.68 Å, 6 Te at 3.30 Å
Mo ×1 at 0.0000 0.0000 0.1017; neighbours 6 Se at 2.52 Å
Mo ×1 at 0.3333 0.6667 0.2813; neighbours 6 S at 2.43 Å
Mo ×1 at 0.3333 0.6667 0.6589; neighbours 6 Te at 2.68 Å, 6 Mo at 3.30 Å
W ×1 at 0.0000 0.0000 0.4611; neighbours 6 Se at 2.53 Å
Se ×1 at 0.3333 0.6667 0.0538; neighbours 3 Mo at 2.52 Å
Se ×1 at 0.3333 0.6667 0.4130; neighbours 3 W at 2.53 Å
Se ×1 at 0.3333 0.6667 0.1496; neighbours 3 Mo at 2.52 Å
Se ×1 at 0.3333 0.6667 0.5092; neighbours 3 W at 2.53 Å
S ×1 at 0.0000 0.0000 0.3251; neighbours 3 Mo at 2.43 Å
S ×1 at 0.0000 0.0000 0.2374; neighbours 3 Mo at 2.43 Å
Volume 326.1 Å³ per formula unit, formation energy -706 kJ/mol